# Crystal structures (computed, machine-learned potential, ±3 kJ/mol per atom)

Rb2LiAuF6
Space group Fm-3m (No. 225), 40 atoms in the conventional cell
Cell: a = 8.330 Å
Rb ×8; neighbours 12 F at 2.95 Å
Li ×4; neighbours 6 F at 2.07 Å
Au ×4; neighbours 6 F at 2.09 Å
F ×24; neighbours 1 Li at 2.07 Å, 1 Au at 2.09 Å, 4 Rb at 2.95 Å
Volume 144.5 Å³ per formula unit, formation energy -2148 kJ/mol

LuAu2F9
Space group Pbcn (No. 60), 144 atoms in the conventional cell
Cell: a = 10.957 Å, b = 8.961 Å, c = 21.370 Å
Lu ×4; neighbours 8 F at 2.11–2.29 Å
Lu ×8; neighbours 8 F at 2.10–2.34 Å
Au ×8; neighbours 4 F at 1.89–1.94 Å
Au ×8; neighbours 4 F at 1.89–1.93 Å
Au ×8; neighbours 4 F at 1.89–1.94 Å
F ×4; neighbours 2 Lu at 2.10 Å
F ×8; neighbours 1 Au at 1.91 Å, 1 Lu at 2.29 Å
F ×8; neighbours 1 Au at 1.93 Å, 1 Lu at 2.26 Å
F ×8; neighbours 1 Au at 1.93 Å, 1 Lu at 2.34 Å
F ×8; neighbours 1 Au at 1.93 Å, 1 Lu at 2.27 Å
F ×8; neighbours 1 Au at 1.94 Å, 1 Lu at 2.24 Å
F ×8; neighbours 1 Au at 1.94 Å, 1 Lu at 2.25 Å
F ×8; neighbours 2 Lu at 2.10 Å
F ×8; neighbours 1 Au at 1.89 Å
F ×8; neighbours 1 Au at 1.89 Å
F ×8; neighbours 1 Au at 1.89 Å
F ×8; neighbours 1 Au at 1.93 Å, 1 Lu at 2.24 Å
F ×8; neighbours 1 Au at 1.93 Å, 1 Lu at 2.26 Å
F ×8; neighbours 1 Au at 1.91 Å, 1 Lu at 2.21 Å
Volume 174.8 Å³ per formula unit, formation energy -2466 kJ/mol

MgAu2F12
Space group C2 (No. 5), 30 atoms in the conventional cell
Cell: a = 8.375 Å, b = 8.209 Å, c = 6.440 Å, β = 96.81 °
Mg ×2; neighbours 8 F at 2.09–2.29 Å
Au ×4; neighbours 6 F at 1.87–1.93 Å
F ×4; neighbours 1 Au at 1.93 Å, 1 Mg at 2.18 Å
F ×4; neighbours 1 Au at 1.87 Å
F ×4; neighbours 1 Au at 1.91 Å, 1 Mg at 2.09 Å
F ×4; neighbours 1 Au at 1.88 Å, 1 Mg at 2.29 Å
F ×4; neighbours 1 Au at 1.87 Å
F ×4; neighbours 1 Au at 1.92 Å, 1 Mg at 2.14 Å
Volume 219.8 Å³ per formula unit, formation energy -1911 kJ/mol


# Crystal structures (±0.7 kcal/mol per atom)

### Na2MnAuF6
Space group P1 (No. 1), 10 atoms in the conventional cell
Cell: a = 5.649 Å, b = 5.720 Å, c = 5.935 Å, α = 109.33 °, β = 100.03 °, γ = 116.52 °
Na ×1 at 0.8256 0.5551 0.3505
Na ×1 at 0.3108 0.5999 0.9132
Mn ×1 at 0.9847 0.9844 0.9690
Au ×1 at 0.4899 0.9933 0.4873
F ×1 at 0.4032 0.1263 0.2261
F ×1 at 0.7915 0.8071 0.1453
F ×1 at 0.5666 0.8260 0.7178
F ×1 at 0.0341 0.3409 0.1591
F ×1 at 0.9485 0.6359 0.7653
F ×1 at 0.1451 0.1310 0.7664
Volume 149.7 Å³ per formula unit, formation energy -545 kcal/mol

### Na2AuMoF6
Space group Fm-3m (No. 225), 40 atoms in the conventional cell
Cell: a = 8.823 Å
Na ×8 at 0.7500 0.2500 0.7500
Mo ×4 at 0.0000 0.5000 0.5000
Au ×4 at 0.5000 0.5000 0.5000
F ×24 at 0.0000 0.5000 0.7300
Volume 171.7 Å³ per formula unit, formation energy -452 kcal/mol

### Na3AuF6
Space group Fm-3m (No. 225), 40 atoms in the conventional cell
Cell: a = 8.411 Å
Na ×8 at 0.2500 0.2500 0.7500
Na ×4 at 0.5000 0.0000 0.0000
Au ×4 at 0.5000 0.5000 0.0000
F ×24 at 0.2457 0.0000 0.0000
Volume 148.8 Å³ per formula unit, formation energy -462 kcal/mol